Crystal structures (calculated, from a machine-learned potential, ±0.05 eV/atom)

WO2
Space group Pnma (No. 62), 24 atoms in the conventional cell
Cell: a = 9.249 Å, b = 2.828 Å, c = 10.770 Å
W ×4 at 0.9223 0.2500 0.0689; neighbours 6 O at 2.03–2.12 Å, 4 W at 2.50–2.83 Å
W ×4 at 0.0508 0.7500 0.3686; neighbours 6 O at 1.88–2.11 Å, 2 W at 2.83 Å
O ×4 at 0.4199 0.2500 0.0632; neighbours 3 W at 2.00–2.11 Å
O ×4 at 0.5344 0.2500 0.7106; neighbours 3 W at 1.88–2.12 Å
O ×4 at 0.1445 0.2500 0.0534; neighbours 3 W at 2.03–2.06 Å
O ×4 at 0.2956 0.7500 0.8696; neighbours 3 W at 2.00–2.12 Å
Volume 35.2 Å³ per formula unit, formation energy -1.807 eV/atom

---

Li3AlFe2O6
Space group P2_1/c (No. 14), 48 atoms in the conventional cell
Cell: a = 5.833 Å, b = 10.139 Å, c = 9.935 Å, β = 125.50 °
Li ×4 at 0.4785 0.9998 0.6345; neighbours 5 O at 1.96–2.13 Å
Li ×4 at 0.4488 0.6588 0.6242; neighbours 5 O at 1.90–2.08 Å
Li ×4 at 0.9657 0.9979 0.1164; neighbours 5 O at 1.93–2.18 Å
Al ×4 at 0.9561 0.3335 0.1258; neighbours 5 O at 1.78–1.96 Å
Fe ×4 at 0.4481 0.3361 0.6229; neighbours 5 O at 1.79–2.11 Å
Fe ×4 at 0.9554 0.6559 0.1267; neighbours 5 O at 1.88–2.01 Å
O ×4 at 0.7278 0.3311 0.8832; neighbours 2 Fe at 1.91–2.11 Å, 1 Al at 1.96 Å, 2 Li at 2.01–2.04 Å
O ×4 at 0.2107 0.6831 0.3718; neighbours 1 Al at 1.82 Å, 2 Fe at 1.97–2.00 Å, 2 Li at 2.06–2.18 Å
O ×4 at 0.6967 0.9913 0.8757; neighbours 1 Fe at 1.79 Å, 4 Li at 1.90–1.96 Å
O ×4 at 0.1835 0.9888 0.3726; neighbours 1 Al at 1.78 Å, 1 Fe at 1.88 Å, 3 Li at 2.02–2.13 Å
O ×4 at 0.2027 0.3198 0.3666; neighbours 2 Fe at 1.92–2.08 Å, 1 Al at 1.95 Å, 2 Li at 1.99–2.11 Å
O ×4 at 0.7369 0.6743 0.8798; neighbours 1 Al at 1.83 Å, 2 Fe at 1.96–2.01 Å, 2 Li at 2.08–2.13 Å
Volume 119.6 Å³ per formula unit, formation energy -2.271 eV/atom

---

Ti2TcAl
Space group Fm-3m (No. 225), 16 atoms in the conventional cell
Cell: a = 6.264 Å
Ti ×8 at 0.2500 0.7500 0.7500; neighbours 4 Al at 2.71 Å, 4 Tc at 2.71 Å, 6 Ti at 3.13 Å
Al ×4 at 0.5000 0.0000 0.5000; neighbours 8 Ti at 2.71 Å, 6 Tc at 3.13 Å
Tc ×4 at 0.5000 0.5000 0.5000; neighbours 8 Ti at 2.71 Å, 6 Al at 3.13 Å
Volume 61.4 Å³ per formula unit, formation energy -0.451 eV/atom

---

LiCrP2S7
Space group C2 (No. 5), 22 atoms in the conventional cell
Cell: a = 8.522 Å, b = 9.527 Å, c = 6.269 Å, β = 102.35 °
Li ×2 at 0.0000 0.7478 0.0000; neighbours 4 S at 2.54–2.90 Å
Cr ×2 at 0.0000 0.5169 0.5000; neighbours 6 S at 2.39–2.44 Å
P ×4 at 0.2971 0.6688 0.4240; neighbours 4 S at 2.01–2.11 Å
S ×4 at 0.1935 0.6871 0.6835; neighbours 1 P at 2.02 Å, 1 Cr at 2.42 Å, 1 Li at 2.90 Å
S ×4 at 0.1667 0.3451 0.7342; neighbours 1 P at 2.01 Å, 1 Cr at 2.44 Å
S ×4 at 0.1454 0.5421 0.2149; neighbours 1 P at 2.03 Å, 1 Cr at 2.39 Å, 1 Li at 2.54 Å
S ×2 at 0.0000 0.0363 0.5000; neighbours 2 P at 2.11 Å
Volume 248.6 Å³ per formula unit, formation energy -0.580 eV/atom

---

Mn4Al19
Space group Pm-3 (No. 200), 138 atoms in the conventional cell
Cell: a = 12.695 Å
Mn ×12 at 0.3275 0.2022 0.0000; neighbours 12 Al at 2.38–2.97 Å
Mn ×12 at 0.1754 0.2971 0.5000; neighbours 11 Al at 2.34–2.99 Å
Al ×6 at 0.3591 0.0000 0.0000; neighbours 2 Mn at 2.60 Å, 10 Al at 2.76–2.91 Å
Al ×6 at 0.1202 0.5000 0.5000; neighbours 2 Mn at 2.67 Å, 12 Al at 2.90–2.99 Å
Al ×6 at 0.3006 0.0000 0.5000; neighbours 2 Mn at 2.52 Å, 10 Al at 2.61–2.96 Å
Al ×12 at 0.1672 0.1050 0.0000; neighbours 1 Mn at 2.38 Å, 10 Al at 2.63–2.92 Å
Al ×12 at 0.3307 0.3967 0.5000; neighbours 1 Mn at 2.34 Å, 10 Al at 2.62–2.98 Å
Al ×12 at 0.3218 0.4029 0.0000; neighbours 8 Al at 2.47–2.99 Å, 3 Mn at 2.55 Å
Al ×12 at 0.1239 0.1097 0.5000; neighbours 3 Mn at 2.47–2.78 Å, 8 Al at 2.64–3.02 Å
Al ×24 at 0.1196 0.1860 0.3001; neighbours 3 Mn at 2.61–2.99 Å, 9 Al at 2.64–2.92 Å
Al ×24 at 0.3884 0.3158 0.1957; neighbours 3 Mn at 2.62–2.97 Å, 9 Al at 2.73–3.02 Å
Volume 341.0 Å³ per formula unit, formation energy -0.158 eV/atom

---

ZnCd3Se4
Space group P-43m (No. 215), 8 atoms in the conventional cell
Cell: a = 5.957 Å
Zn ×1 at 0.5000 0.5000 0.5000; neighbours 4 Se at 2.47 Å
Cd ×3 at 0.5000 0.0000 0.0000; neighbours 4 Se at 2.62 Å
Se ×4 at 0.2610 0.2610 0.7390; neighbours 1 Zn at 2.47 Å, 3 Cd at 2.62 Å
Volume 211.4 Å³ per formula unit, formation energy -0.788 eV/atom

---

Na2NiCPO7
Space group P1 (No. 1), 48 atoms in the conventional cell
Cell: a = 8.181 Å, b = 8.214 Å, c = 9.888 Å, α = 107.14 °, β = 106.69 °, γ = 104.25 °
Na ×1 at 0.0178 0.4985 0.2738; neighbours 7 O at 2.28–2.89 Å
Na ×1 at 0.2317 0.2485 0.2348; neighbours 7 O at 2.30–2.84 Å
Na ×1 at 0.4798 0.9854 0.7407; neighbours 7 O at 2.31–2.51 Å
Na ×1 at 0.2378 0.2393 0.7457; neighbours 7 O at 2.28–2.56 Å
Na ×1 at 0.6956 0.4263 0.9037; neighbours 5 O at 2.25–2.54 Å
Na ×1 at 0.7478 0.7675 0.2721; neighbours 7 O at 2.28–2.87 Å
Na ×1 at 0.4970 0.9828 0.2350; neighbours 7 O at 2.30–2.84 Å
Na ×1 at 0.7946 0.7378 0.7423; neighbours 6 O at 2.25–2.61 Å
Ni ×1 at 0.1918 0.9459 0.3467; neighbours 6 O at 1.88–2.13 Å
Ni ×1 at 0.3071 0.5600 0.6562; neighbours 6 O at 1.88–2.06 Å
Ni ×1 at 0.6879 0.4381 0.3528; neighbours 6 O at 1.87–2.18 Å
Ni ×1 at 0.8083 0.0612 0.6542; neighbours 6 O at 1.89–2.05 Å
P ×1 at 0.0708 0.8211 0.5855; neighbours 4 O at 1.51–1.58 Å
P ×1 at 0.5440 0.2963 0.5708; neighbours 4 O at 1.52–1.56 Å
P ×1 at 0.4509 0.6893 0.4255; neighbours 4 O at 1.52–1.56 Å
P ×1 at 0.9412 0.2027 0.4268; neighbours 4 O at 1.52–1.56 Å
C ×1 at 0.0165 0.7728 0.0876; neighbours 3 O at 1.22–1.31 Å
C ×1 at 0.4850 0.7161 0.9203; neighbours 3 O at 1.23–1.30 Å
C ×1 at 0.5319 0.2807 0.0756; neighbours 3 O at 1.25–1.32 Å
C ×1 at 0.9636 0.2330 0.9190; neighbours 3 O at 1.23–1.31 Å
O ×1 at 0.0394 0.3195 0.0589; neighbours 1 C at 1.23 Å, 2 Na at 2.28–2.31 Å
O ×1 at 0.0217 0.1002 0.3237; neighbours 1 P at 1.53 Å, 1 Ni at 2.11 Å, 2 Na at 2.38–2.87 Å
O ×1 at 0.4009 0.1571 0.4126; neighbours 1 P at 1.54 Å, 1 Ni at 1.90 Å, 2 Na at 2.34–2.37 Å
O ×1 at 0.3122 0.5566 0.4601; neighbours 1 P at 1.56 Å, 1 Ni at 1.94 Å, 2 Na at 2.41–2.61 Å
O ×1 at 0.1959 0.9567 0.5399; neighbours 1 P at 1.58 Å, 1 Ni at 1.88 Å, 2 Na at 2.46–2.49 Å
O ×1 at 0.0863 0.3501 0.5771; neighbours 1 P at 1.52 Å, 1 Ni at 1.92 Å, 1 Na at 2.33 Å
O ×1 at 0.1952 0.7536 0.6825; neighbours 1 P at 1.51 Å, 1 Ni at 2.01 Å, 1 Na at 2.40 Å
O ×1 at 0.4625 0.3984 0.6727; neighbours 1 P at 1.53 Å, 1 Ni at 2.06 Å, 2 Na at 2.40–2.43 Å
O ×1 at 0.6409 0.2052 0.6644; neighbours 1 P at 1.52 Å, 1 Ni at 2.02 Å, 2 Na at 2.36–2.40 Å
O ×1 at 0.0039 0.2805 0.8158; neighbours 1 C at 1.29 Å, 1 Ni at 1.94 Å, 1 Na at 2.28 Å
O ×1 at 0.5324 0.7555 0.8157; neighbours 1 C at 1.30 Å, 1 Ni at 1.96 Å, 2 Na at 2.31–2.48 Å
O ×1 at 0.3296 0.5788 0.8552; neighbours 1 C at 1.30 Å, 1 Ni at 1.88 Å, 1 Na at 2.50 Å
O ×1 at 0.8223 0.0788 0.8521; neighbours 1 C at 1.31 Å, 1 Ni at 1.89 Å, 2 Na at 2.51–2.61 Å
O ×1 at 0.4733 0.2226 0.9323; neighbours 1 C at 1.25 Å, 3 Na at 2.29–2.32 Å
O ×1 at 0.5731 0.7936 0.0599; neighbours 1 C at 1.23 Å, 2 Na at 2.28–2.30 Å
O ×1 at 0.1647 0.9169 0.1442; neighbours 1 C at 1.30 Å, 1 Ni at 1.88 Å, 2 Na at 2.46 Å
O ×1 at 0.6816 0.4287 0.1578; neighbours 1 C at 1.32 Å, 1 Ni at 1.89 Å, 3 Na at 2.50–2.54 Å
O ×1 at 0.4630 0.2131 0.1555; neighbours 1 C at 1.27 Å, 1 Ni at 2.18 Å, 2 Na at 2.30 Å
O ×1 at 0.9855 0.7353 0.2000; neighbours 1 C at 1.31 Å, 1 Ni at 1.90 Å, 2 Na at 2.30 Å
O ×1 at 0.3529 0.7781 0.3308; neighbours 1 P at 1.52 Å, 1 Ni at 2.13 Å, 2 Na at 2.39–2.89 Å
O ×1 at 0.5302 0.5747 0.3258; neighbours 1 P at 1.55 Å, 1 Ni at 1.92 Å, 2 Na at 2.37–2.84 Å
O ×1 at 0.8250 0.2820 0.3293; neighbours 1 P at 1.55 Å, 1 Ni at 1.91 Å, 2 Na at 2.38–2.84 Å
O ×1 at 0.9186 0.6691 0.4399; neighbours 1 P at 1.53 Å, 1 Ni at 2.06 Å, 2 Na at 2.30–2.32 Å
O ×1 at 0.8087 0.0622 0.4606; neighbours 1 P at 1.56 Å, 1 Ni at 1.92 Å, 2 Na at 2.41–2.64 Å
O ×1 at 0.6791 0.4362 0.5393; neighbours 1 P at 1.56 Å, 1 Ni at 1.87 Å, 1 Na at 2.43 Å
O ×1 at 0.6039 0.8304 0.5775; neighbours 1 P at 1.53 Å, 1 Ni at 1.96 Å, 2 Na at 2.35–2.37 Å
O ×1 at 0.9945 0.9350 0.6854; neighbours 1 P at 1.53 Å, 1 Ni at 2.05 Å, 2 Na at 2.32–2.56 Å
O ×1 at 0.9185 0.6847 0.9517; neighbours 1 C at 1.22 Å, 2 Na at 2.25 Å
Volume 141.8 Å³ per formula unit, formation energy -1.941 eV/atom

---

Co2H4P2O9
Space group P2_1/c (No. 14), 68 atoms in the conventional cell
Cell: a = 6.307 Å, b = 13.922 Å, c = 9.217 Å, β = 127.72 °
Co ×4 at 0.6846 0.3875 0.9175; neighbours 6 O at 2.02–2.13 Å
Co ×4 at 0.2043 0.2476 0.6513; neighbours 6 O at 2.05–2.14 Å
P ×4 at 0.1140 0.0839 0.3516; neighbours 4 O at 1.50–1.60 Å
P ×4 at 0.6427 0.1875 0.0739; neighbours 4 O at 1.50–1.60 Å
H ×4 at 0.4657 0.0493 0.8101; neighbours 1 O at 0.98 Å
H ×4 at 0.6511 0.0254 0.7584; neighbours 1 O at 0.97 Å
H ×4 at 0.9438 0.1708 0.8190; neighbours 1 O at 0.97 Å
H ×4 at 0.1387 0.0991 0.9719; neighbours 1 O at 0.97 Å
O ×4 at 0.1828 0.9791 0.3729; neighbours 1 P at 1.50 Å, 1 Co at 2.02 Å
O ×4 at 0.3073 0.1447 0.3442; neighbours 1 P at 1.52 Å, 2 Co at 2.09–2.10 Å
O ×4 at 0.0713 0.1245 0.4856; neighbours 1 P at 1.52 Å, 2 Co at 2.10–2.12 Å
O ×4 at 0.4194 0.1610 0.8782; neighbours 1 P at 1.50 Å, 1 Co at 2.05 Å
O ×4 at 0.5549 0.2052 0.1933; neighbours 1 P at 1.52 Å, 2 Co at 2.10–2.13 Å
O ×4 at 0.8261 0.2695 0.0997; neighbours 1 P at 1.54 Å, 2 Co at 2.12–2.14 Å
O ×4 at 0.8266 0.0929 0.1545; neighbours 2 P at 1.60 Å
O ×4 at 0.5357 0.9957 0.7822; neighbours 2 H at 0.97 Å, 1 Co at 2.11 Å
O ×4 at 0.0111 0.1494 0.9410; neighbours 2 H at 0.97 Å, 1 Co at 2.10 Å
Volume 160.0 Å³ per formula unit, formation energy -1.814 eV/atom